Crystal structures (calculated, machine-learned potential, ±0.03 eV/atom)

### Sr2PrNbO6
Space group Pn-3 (No. 201), 40 atoms in the conventional cell, origin choice 2
Cell: a = 8.398 Å
Sr ×2 at 0.2500 0.2500 0.2500; neighbours 12 O at 2.96 Å
Sr ×6 at 0.7500 0.7500 0.2500; neighbours 8 O at 2.50–3.06 Å
Pr ×4 at 0.0000 0.0000 0.0000; neighbours 6 O at 2.32 Å
Nb ×4 at 0.5000 0.5000 0.5000; neighbours 6 O at 1.99 Å
O ×24 at 0.9639 0.0444 0.2700; neighbours 1 Nb at 1.99 Å, 1 Pr at 2.32 Å, 3 Sr at 2.50–3.06 Å
Volume 148.1 Å³ per formula unit, formation energy -3.300 eV/atom

### Pt3Nb5O
Space group P6_3/mcm (No. 193), 18 atoms in the conventional cell
Cell: a = 7.934 Å, c = 5.044 Å
Nb ×6 at 0.2365 0.0000 0.2500; neighbours 2 O at 2.26 Å, 5 Pt at 2.80–2.86 Å, 10 Nb at 3.14–3.35 Å
Nb ×4 at 0.6667 0.3333 0.0000; neighbours 8 Nb at 2.52–3.35 Å, 6 Pt at 2.72 Å
Pt ×6 at 0.4061 0.4061 0.2500; neighbours 9 Nb at 2.72–2.86 Å, 2 Pt at 2.93 Å
O ×2 at 0.0000 0.0000 0.0000; neighbours 6 Nb at 2.26 Å
Volume 137.5 Å³ per formula unit, formation energy -0.914 eV/atom

---

Crystal structures (±3 kJ/mol per atom)

RbNbO3
Space group P-1 (No. 2), 20 atoms in the conventional cell
Cell: a = 5.090 Å, b = 8.354 Å, c = 8.849 Å, α = 114.04 °, β = 93.51 °, γ = 95.14 °
Rb ×1 at 0.5000 0.5000 0.0000; neighbours 8 O at 2.78–3.64 Å
Rb ×1 at 0.5000 0.5000 0.5000; neighbours 6 O at 2.74–3.09 Å
Rb ×2 at 0.9162 0.2044 0.5968; neighbours 8 O at 2.82–3.27 Å
Nb ×2 at 0.0007 0.7842 0.8570; neighbours 6 O at 1.78–2.42 Å
Nb ×2 at 0.4693 0.9907 0.1885; neighbours 6 O at 1.78–2.35 Å
O ×2 at 0.1551 0.4380 0.2271; neighbours 1 Nb at 1.78 Å, 3 Rb at 2.74–2.92 Å
O ×2 at 0.5968 0.8943 0.3188; neighbours 1 Nb at 1.78 Å, 4 Rb at 2.83–3.32 Å
O ×2 at 0.2135 0.7814 0.0464; neighbours 2 Nb at 1.95–1.98 Å, 2 Rb at 2.78–3.22 Å
O ×2 at 0.7149 0.2233 0.2747; neighbours 2 Nb at 1.90–2.04 Å, 2 Rb at 2.74–3.04 Å
O ×2 at 0.7984 0.8740 0.7012; neighbours 2 Nb at 1.90–2.08 Å, 3 Rb at 2.95–3.27 Å
O ×2 at 0.7373 0.9289 0.0099; neighbours 4 Nb at 2.07–2.42 Å, 1 Rb at 3.64 Å
Volume 85.1 Å³ per formula unit, formation energy -1308 kJ/mol

---

RbNbS2O9
Space group Pnma (No. 62), 52 atoms in the conventional cell
Cell: a = 16.764 Å, b = 5.181 Å, c = 8.733 Å
Rb ×4 at 0.0602 0.2500 0.6568; neighbours 13 O at 2.75–3.75 Å
Nb ×4 at 0.3085 0.2500 0.5780; neighbours 6 O at 1.69–2.32 Å
S ×4 at 0.3091 0.2500 0.9783; neighbours 4 O at 1.43–1.50 Å
S ×4 at 0.5658 0.2500 0.3730; neighbours 4 O at 1.43–1.52 Å
O ×4 at 0.5425 0.2500 0.5301; neighbours 1 S at 1.43 Å, 1 Rb at 2.75 Å
O ×4 at 0.9956 0.7500 0.7590; neighbours 1 S at 1.43 Å, 3 Rb at 2.95–3.75 Å
O ×4 at 0.8358 0.2500 0.1082; neighbours 1 Nb at 1.69 Å, 2 Rb at 3.74 Å
O ×8 at 0.7178 0.5187 0.9317; neighbours 1 S at 1.50 Å, 1 Nb at 2.06 Å, 1 Rb at 3.09 Å
O ×4 at 0.7322 0.7500 0.1681; neighbours 1 S at 1.45 Å, 1 Nb at 2.32 Å
O ×8 at 0.3796 0.5229 0.6600; neighbours 1 S at 1.52 Å, 1 Nb at 1.98 Å, 1 Rb at 3.70 Å
O ×4 at 0.3945 0.2500 0.9715; neighbours 1 S at 1.43 Å, 3 Rb at 2.99–3.15 Å
Volume 189.6 Å³ per formula unit, formation energy -2550 kJ/mol

---

RbNbSiO5
Space group P2_12_12_1 (No. 19), 96 atoms in the conventional cell
Cell: a = 7.247 Å, b = 10.229 Å, c = 20.128 Å
Rb ×4 at 0.1985 0.6227 0.0157; neighbours 12 O at 2.94–3.67 Å
Rb ×4 at 0.2365 0.6165 0.3475; neighbours 11 O at 2.86–3.71 Å
Rb ×4 at 0.2391 0.6825 0.6678; neighbours 11 O at 2.94–3.72 Å
Nb ×4 at 0.0219 0.2760 0.9997; neighbours 6 O at 1.87–2.07 Å
Nb ×4 at 0.7735 0.4830 0.4235; neighbours 6 O at 1.85–2.08 Å
Nb ×4 at 0.7357 0.4850 0.1028; neighbours 6 O at 1.86–2.05 Å
Si ×4 at 0.0829 0.2758 0.3505; neighbours 4 O at 1.59–1.64 Å
Si ×4 at 0.5043 0.7525 0.1505; neighbours 4 O at 1.60–1.64 Å
Si ×4 at 0.2778 0.1206 0.7309; neighbours 4 O at 1.59–1.65 Å
O ×4 at 0.4178 0.8681 0.5688; neighbours 2 Nb at 1.85–2.07 Å, 2 Rb at 2.86–3.04 Å
O ×4 at 0.4535 0.1139 0.9283; neighbours 2 Nb at 1.90–1.98 Å, 3 Rb at 3.03–3.49 Å
O ×4 at 0.2413 0.9983 0.1792; neighbours 1 Si at 1.61 Å, 1 Nb at 2.08 Å, 2 Rb at 3.28–3.71 Å
O ×4 at 0.0770 0.1492 0.9220; neighbours 2 Nb at 1.86–2.07 Å, 2 Rb at 2.94–3.13 Å
O ×4 at 0.2225 0.9337 0.9860; neighbours 2 Nb at 1.89–1.97 Å, 2 Rb at 3.24–3.50 Å
O ×4 at 0.4980 0.1299 0.5934; neighbours 1 Si at 1.61 Å, 1 Nb at 2.02 Å, 3 Rb at 3.11–3.30 Å
O ×4 at 0.1130 0.2291 0.7194; neighbours 2 Si at 1.64 Å, 2 Rb at 3.22–3.45 Å
O ×4 at 0.0337 0.9004 0.8642; neighbours 1 Si at 1.61 Å, 1 Nb at 1.99 Å, 2 Rb at 3.44–3.56 Å
O ×4 at 0.4004 0.8236 0.0905; neighbours 1 Si at 1.60 Å, 1 Nb at 2.08 Å, 2 Rb at 2.94–3.09 Å
O ×4 at 0.2743 0.3159 0.0004; neighbours 2 Nb at 1.87–2.03 Å, 3 Rb at 3.16–3.37 Å
O ×4 at 0.0765 0.1266 0.3718; neighbours 1 Si at 1.59 Å, 1 Nb at 2.05 Å, 1 Rb at 3.02 Å
O ×4 at 0.5251 0.6971 0.7802; neighbours 2 Si at 1.64 Å, 2 Rb at 3.07–3.55 Å
O ×4 at 0.2295 0.9120 0.3080; neighbours 1 Si at 1.59 Å, 1 Nb at 1.96 Å, 2 Rb at 3.13–3.72 Å
O ×4 at 0.7956 0.1772 0.6647; neighbours 2 Si at 1.64 Å, 3 Rb at 3.04–3.67 Å
O ×4 at 0.0517 0.9056 0.5645; neighbours 2 Nb at 1.93–1.98 Å, 3 Rb at 2.90–3.37 Å
Volume 124.3 Å³ per formula unit, formation energy -2258 kJ/mol

---

Rb4Nb2Si8O23
Space group P-1 (No. 2), 37 atoms in the conventional cell
Cell: a = 6.887 Å, b = 7.709 Å, c = 10.931 Å, α = 76.55 °, β = 89.04 °, γ = 71.41 °
Rb ×2 at 0.6901 0.2710 0.3515; neighbours 13 O at 2.91–3.76 Å
Rb ×2 at 0.7055 0.2154 0.0049; neighbours 13 O at 2.89–3.75 Å
Nb ×2 at 0.2140 0.2519 0.1788; neighbours 6 O at 1.75–2.19 Å
Si ×2 at 0.4980 0.2010 0.6900; neighbours 4 O at 1.59–1.63 Å
Si ×2 at 0.0576 0.8566 0.2833; neighbours 4 O at 1.57–1.63 Å
Si ×2 at 0.1538 0.2945 0.4954; neighbours 4 O at 1.57–1.63 Å
Si ×2 at 0.8340 0.6605 0.1337; neighbours 4 O at 1.60–1.64 Å
O ×2 at 0.5411 0.9834 0.7542; neighbours 1 Si at 1.59 Å, 1 Nb at 2.04 Å, 2 Rb at 3.29–3.44 Å
O ×2 at 0.3629 0.3310 0.7787; neighbours 2 Si at 1.62–1.64 Å, 2 Rb at 2.97–3.21 Å
O ×2 at 0.3820 0.2695 0.5500; neighbours 2 Si at 1.63 Å, 1 Rb at 3.01 Å
O ×2 at 0.7042 0.2586 0.6659; neighbours 2 Si at 1.62 Å, 3 Rb at 3.42–3.74 Å
O ×2 at 0.0298 0.0621 0.2032; neighbours 1 Si at 1.57 Å, 1 Nb at 2.19 Å, 3 Rb at 2.89–3.56 Å
O ×2 at 0.9905 0.7335 0.2011; neighbours 2 Si at 1.62 Å, 2 Rb at 3.09–3.75 Å
O ×2 at 0.9253 0.8613 0.4084; neighbours 2 Si at 1.63 Å, 2 Rb at 2.97–3.49 Å
O ×1 at 0.0000 0.5000 0.5000; neighbours 2 Si at 1.61 Å, 2 Rb at 3.76 Å
O ×2 at 0.1593 0.2589 0.3590; neighbours 1 Si at 1.57 Å, 1 Nb at 2.01 Å, 2 Rb at 3.20–3.69 Å
O ×2 at 0.9382 0.4432 0.1321; neighbours 1 Si at 1.60 Å, 1 Nb at 1.98 Å, 2 Rb at 3.20–3.25 Å
O ×2 at 0.7611 0.7956 0.9960; neighbours 1 Si at 1.60 Å, 1 Nb at 2.02 Å, 3 Rb at 3.16–3.65 Å
O ×2 at 0.3680 0.3980 0.1515; neighbours 1 Nb at 1.75 Å, 3 Rb at 2.91–2.97 Å
Volume 534.0 Å³ per formula unit, formation energy -10792 kJ/mol